# Polymorphs of KPSe3 (calculated, ±0.8 kcal/mol)

1) P3_1, 140.8 Å³ per formula unit, energy above the lowest 0.0 kcal/mol; a = 14.445 Å, c = 18.705 Å
   K: 9 to 10 Se at 3.29–4.19 Å
   P: 3 Se at 2.13–2.33 Å, 1 P at 2.24 Å
   Se: 1 P at 2.13–2.33 Å, 2 to 4 K at 3.29–4.19 Å, 0 to 1 Se at 2.34 Å

2) P3_121, 140.7 Å³ per formula unit, energy above the lowest 0.2 kcal/mol; a = 7.209 Å, c = 18.756 Å
   K: 10 Se at 3.30–4.09 Å
   P: 3 Se at 2.13–2.33 Å, 1 P at 2.24 Å
   Se: 1 P at 2.13–2.33 Å, 3 to 4 K at 3.30–4.09 Å, 0 to 1 Se at 2.34 Å